Crystal structures (calculated, ±0.7 kcal/mol per atom)

Ba2MgTi2O6
Space group P1 (No. 1), 11 atoms in the conventional cell
Cell: a = 5.865 Å, b = 5.875 Å, c = 6.510 Å, α = 63.78 °, β = 63.48 °, γ = 60.13 °
Ba ×1 at 0.2747 0.2781 0.1707; neighbours 9 O at 2.75–3.42 Å
Ba ×1 at 0.7061 0.7013 0.8811; neighbours 11 O at 2.69–3.62 Å
Mg ×1 at 0.9149 0.9171 0.2587; neighbours 3 O at 1.92 Å
Ti ×1 at 0.4979 0.4994 0.5073; neighbours 6 O at 1.86–2.16 Å
Ti ×1 at 0.0766 0.0746 0.7653; neighbours 3 O at 1.83 Å
O ×1 at 0.3077 0.7185 0.7684; neighbours 2 Ti at 1.84–2.14 Å, 3 Ba at 2.69–3.31 Å
O ×1 at 0.7226 0.1973 0.7614; neighbours 2 Ti at 1.84–2.16 Å, 3 Ba at 2.70–3.33 Å
O ×1 at 0.2553 0.7683 0.3291; neighbours 1 Ti at 1.87 Å, 1 Mg at 1.92 Å, 4 Ba at 2.75–3.62 Å
O ×1 at 0.6574 0.2629 0.3193; neighbours 1 Ti at 1.87 Å, 1 Mg at 1.92 Å, 3 Ba at 2.77–3.34 Å
O ×1 at 0.2036 0.3105 0.7532; neighbours 2 Ti at 1.83–2.15 Å, 3 Ba at 2.71–3.35 Å
O ×1 at 0.7643 0.6529 0.3427; neighbours 1 Ti at 1.86 Å, 1 Mg at 1.92 Å, 4 Ba at 2.77–3.49 Å
Volume 166.9 Å³ per formula unit, formation energy -743 kcal/mol

BaMg30TiO32
Space group P4/mmm (No. 123), 64 atoms in the conventional cell
Cell: a = 8.516 Å, c = 8.534 Å
Ba ×1 at 0.5000 0.5000 0.0000; neighbours 6 O at 2.37 Å
Mg ×2 at 0.5000 0.0000 0.0000; neighbours 6 O at 1.89–2.18 Å
Mg ×1 at 0.0000 0.0000 0.5000; neighbours 6 O at 2.05–2.13 Å
Mg ×2 at 0.5000 0.0000 0.5000; neighbours 6 O at 2.08–2.13 Å
Mg ×1 at 0.5000 0.5000 0.5000; neighbours 6 O at 1.89–2.17 Å
Mg ×4 at 0.7549 0.7549 0.0000; neighbours 6 O at 2.09–2.18 Å
Mg ×4 at 0.7507 0.7507 0.5000; neighbours 6 O at 2.12–2.14 Å
Mg ×8 at 0.7505 0.0000 0.7478; neighbours 6 O at 2.11–2.15 Å
Mg ×8 at 0.7573 0.5000 0.7421; neighbours 6 O at 2.07–2.21 Å
Ti ×1 at 0.0000 0.0000 0.0000; neighbours 6 O at 2.12–2.22 Å
O ×2 at 0.0000 0.0000 0.7399; neighbours 5 Mg at 2.05–2.13 Å, 1 Ti at 2.22 Å
O ×4 at 0.5000 0.0000 0.7440; neighbours 6 Mg at 2.07–2.18 Å
O ×2 at 0.5000 0.5000 0.7219; neighbours 5 Mg at 1.89–2.20 Å, 1 Ba at 2.37 Å
O ×8 at 0.7497 0.7497 0.7506; neighbours 6 Mg at 2.13 Å
O ×4 at 0.7508 0.0000 0.0000; neighbours 5 Mg at 2.09–2.15 Å, 1 Ti at 2.12 Å
O ×4 at 0.7779 0.5000 0.0000; neighbours 5 Mg at 1.89–2.21 Å, 1 Ba at 2.37 Å
O ×4 at 0.7501 0.0000 0.5000; neighbours 6 Mg at 2.11–2.13 Å
O ×4 at 0.7551 0.5000 0.5000; neighbours 6 Mg at 2.07–2.17 Å
Volume 618.9 Å³ per formula unit, formation energy -4431 kcal/mol